A2AgInX6 (Fm-3m), lattice parameter a in Å (computed, ±0.7%)

| A \ X | F | Cl | Br | I |
| --- | --- | --- | --- | --- |
| K | 8.81 | 10.27 | 10.81 | 11.64 |
| Rb | 8.86 | 10.31 | 10.83 |  |
| Cs | 8.99 | 10.39 | 10.90 | 11.69 |